## Crystal structures (computed, ±5 kJ/mol per atom)

EuIrSi3
Space group I4mm (No. 107), 10 atoms in the conventional cell
Cell: a = 4.205 Å, c = 9.862 Å
Eu ×2 at 0.0000 0.0000 0.0023; neighbours 12 Si at 3.09–3.32 Å, 5 Ir at 3.33–3.44 Å, 4 Eu at 4.20 Å
Si ×2 at 0.0000 0.0000 0.4154; neighbours 1 Ir at 2.35 Å, 4 Si at 2.58 Å, 4 Eu at 3.09 Å
Si ×4 at 0.5000 0.0000 0.2633; neighbours 2 Ir at 2.36 Å, 2 Si at 2.58 Å, 4 Eu at 3.16–3.32 Å
Ir ×2 at 0.5000 0.5000 0.1537; neighbours 5 Si at 2.35 Å, 5 Eu at 3.33–3.44 Å
Volume 87.2 Å³ per formula unit, formation energy -323 kJ/mol

Mn3VO8
Space group R-3m (No. 166), 36 atoms in the conventional cell
Cell: a = 5.739 Å, c = 13.315 Å
Mn ×9 at 0.0000 0.5000 0.0000; neighbours 6 O at 1.91 Å
V ×3 at 0.3333 0.6667 0.6667; neighbours 6 O at 1.92 Å
O ×6 at 0.3333 0.6667 0.9288; neighbours 3 Mn at 1.91 Å
O ×18 at 0.0019 0.5009 0.2618; neighbours 2 Mn at 1.91 Å, 1 V at 1.92 Å
Volume 126.6 Å³ per formula unit, formation energy -2192 kJ/mol

Nb9AsO25
Space group C2 (No. 5), 70 atoms in the conventional cell
Cell: a = 22.102 Å, b = 3.829 Å, c = 15.629 Å, β = 135.00 °
Nb ×4 at 0.7817 0.9978 0.3902; neighbours 6 O at 1.83–2.24 Å
Nb ×4 at 0.6085 0.4999 0.8268; neighbours 6 O at 1.83–2.24 Å
Nb ×2 at 0.5000 0.5518 0.5000; neighbours 6 O at 1.77–2.06 Å
Nb ×4 at 0.6711 0.9897 0.0555; neighbours 6 O at 1.77–2.28 Å
Nb ×4 at 0.3844 0.5087 0.7133; neighbours 6 O at 1.77–2.28 Å
As ×2 at 0.5000 0.2492 0.0000; neighbours 4 O at 1.68 Å
O ×4 at 0.5485 0.0122 0.9725; neighbours 1 As at 1.68 Å, 1 Nb at 2.02 Å
O ×4 at 0.4240 0.4863 0.8756; neighbours 1 As at 1.68 Å, 1 Nb at 2.02 Å
O ×4 at 0.8828 0.0034 0.4330; neighbours 2 Nb at 1.83–2.00 Å
O ×4 at 0.5502 0.5024 0.6673; neighbours 2 Nb at 1.83–2.00 Å
O ×2 at 0.5000 0.0140 0.5000; neighbours 2 Nb at 1.77–2.06 Å
O ×4 at 0.3236 0.4890 0.5421; neighbours 2 Nb at 1.84–1.97 Å
O ×4 at 0.2186 0.0091 0.8950; neighbours 2 Nb at 1.84–1.97 Å
O ×4 at 0.7172 0.9924 0.2049; neighbours 2 Nb at 1.77–2.14 Å
O ×4 at 0.4877 0.5058 0.7706; neighbours 2 Nb at 1.77–2.14 Å
O ×4 at 0.6469 0.9965 0.3036; neighbours 3 Nb at 1.94–2.24 Å
O ×4 at 0.6567 0.5020 0.0098; neighbours 3 Nb at 1.94–2.24 Å
O ×4 at 0.7486 0.4963 0.3601; neighbours 3 Nb at 1.98–2.28 Å
O ×4 at 0.6114 0.0022 0.8628; neighbours 3 Nb at 1.98–2.28 Å
Volume 467.6 Å³ per formula unit, formation energy -9133 kJ/mol

EuBi2IO4
Space group P4/mmm (No. 123), 8 atoms in the conventional cell
Cell: a = 3.914 Å, c = 9.545 Å
Eu ×1 at 0.0000 0.0000 0.0000; neighbours 8 O at 2.41 Å
Bi ×2 at 0.5000 0.5000 0.2603; neighbours 4 O at 2.23 Å, 4 I at 3.59 Å
I ×1 at 0.0000 0.0000 0.5000; neighbours 8 Bi at 3.59 Å
O ×4 at 0.5000 0.0000 0.8527; neighbours 2 Bi at 2.23 Å, 2 Eu at 2.41 Å
Volume 146.2 Å³ per formula unit, formation energy -1474 kJ/mol

LaCrO3
Space group R-3c (No. 167), 30 atoms in the conventional cell
Cell: a = 5.521 Å, c = 13.196 Å
La ×6 at 0.3333 0.6667 0.4167; neighbours 12 O at 2.41–3.11 Å
Cr ×6 at 0.3333 0.6667 0.1667; neighbours 6 O at 1.97 Å
O ×18 at 0.1037 0.7704 0.0833; neighbours 2 Cr at 1.97 Å, 4 La at 2.41–3.11 Å
Volume 58.1 Å³ per formula unit, formation energy -1529 kJ/mol

Ba2AgBi
Space group Fm-3m (No. 225), 16 atoms in the conventional cell
Cell: a = 8.305 Å
Ba ×8 at 0.2500 0.7500 0.7500; neighbours 4 Bi at 3.60 Å, 4 Ag at 3.60 Å, 6 Ba at 4.15 Å
Ag ×4 at 0.0000 0.0000 0.0000; neighbours 8 Ba at 3.60 Å
Bi ×4 at 0.0000 0.0000 0.5000; neighbours 8 Ba at 3.60 Å
Volume 143.2 Å³ per formula unit, formation energy -302 kJ/mol